# Crystal structures (computed, machine-learned potential, ±0.03 eV/atom)

K2WSe4
Space group Pnma (No. 62), 28 atoms in the conventional cell
Cell: a = 9.670 Å, b = 7.092 Å, c = 12.456 Å
K ×4 at 0.5520 0.7500 0.1530; neighbours 9 Se at 3.23–3.64 Å
K ×4 at 0.8380 0.7500 0.8818; neighbours 10 Se at 3.44–4.06 Å
W ×4 at 0.2488 0.7500 0.9344; neighbours 4 Se at 2.30–2.34 Å
Se ×4 at 0.7792 0.2500 0.8808; neighbours 1 W at 2.32 Å, 4 K at 3.23–3.59 Å
Se ×4 at 0.9822 0.7500 0.6146; neighbours 1 W at 2.34 Å, 5 K at 3.40–3.61 Å
Se ×8 at 0.6393 0.0105 0.6359; neighbours 1 W at 2.30 Å, 5 K at 3.44–4.06 Å
Volume 213.6 Å³ per formula unit, formation energy -0.869 eV/atom

KYbSe2
Space group R-3m (No. 166), 12 atoms in the conventional cell
Cell: a = 4.112 Å, c = 22.590 Å
K ×3 at 0.0000 0.0000 0.5000; neighbours 6 Se at 3.25 Å
Yb ×3 at 0.6667 0.3333 0.3333; neighbours 6 Se at 2.83 Å
Se ×6 at 0.3333 0.6667 0.4015; neighbours 3 Yb at 2.83 Å, 3 K at 3.25 Å
Volume 110.3 Å³ per formula unit, formation energy -1.844 eV/atom
Same arrangement of atoms: KInO2, NaCrO2, KSmS2

K2ZnSe2
Space group Ibam (No. 72), 20 atoms in the conventional cell
Cell: a = 6.866 Å, b = 13.029 Å, c = 6.397 Å
K ×8 at 0.8279 0.8558 0.5000; neighbours 6 Se at 3.27–3.62 Å
Zn ×4 at 0.0000 0.5000 0.2500; neighbours 4 Se at 2.49 Å
Se ×8 at 0.1936 0.6054 0.0000; neighbours 2 Zn at 2.49 Å, 6 K at 3.27–3.62 Å
Volume 143.0 Å³ per formula unit, formation energy -1.242 eV/atom

K2Zn3Se4
Space group Ibam (No. 72), 36 atoms in the conventional cell
Cell: a = 5.871 Å, b = 11.294 Å, c = 13.638 Å
K ×8 at 0.7342 0.1233 0.5000; neighbours 8 Se at 3.39–3.56 Å
Zn ×4 at 0.0000 0.0000 0.7500; neighbours 4 Se at 2.47 Å
Zn ×8 at 0.5000 0.2264 0.7500; neighbours 4 Se at 2.43–2.55 Å
Se ×16 at 0.2265 0.8695 0.1425; neighbours 3 Zn at 2.43–2.55 Å, 4 K at 3.39–3.56 Å
Volume 226.1 Å³ per formula unit, formation energy -1.101 eV/atom

K16Zr12Se61
Space group P1 (No. 1), 89 atoms in the conventional cell
Cell: a = 12.331 Å, b = 14.824 Å, c = 15.196 Å, α = 73.11 °, β = 76.27 °, γ = 70.01 °
K: neighbours 8 to 12 Se at 3.19–4.22 Å
Zr: neighbours 7 to 8 Se at 2.54–2.94 Å
Se: neighbours 0 to 1 Se at 2.35–2.40 Å, 1 to 2 Zr at 2.54–2.94 Å, 2 to 4 K at 3.19–4.22 Å
Volume 2468.5 Å³ per formula unit, formation energy -1.103 eV/atom

K24Zr18Se91
Space group P1 (No. 1), 133 atoms in the conventional cell
Cell: a = 16.015 Å, b = 17.296 Å, c = 17.461 Å, α = 64.56 °, β = 73.11 °, γ = 67.29 °
K: neighbours 7 to 11 Se at 3.10–4.19 Å
Zr: neighbours 5 to 8 Se at 2.44–3.14 Å
Se: neighbours 0 to 3 Se at 2.30–2.82 Å, 0 to 3 Zr at 2.44–3.14 Å, 0 to 5 K at 3.10–4.19 Å
Volume 3983.6 Å³ per formula unit, formation energy -0.947 eV/atom